## Crystal structures (calculated, ±3 kJ/mol per atom)

### BaMg6CoO8
Space group Pm (No. 6), 16 atoms in the conventional cell
Cell: a = 4.123 Å, b = 4.123 Å, c = 10.987 Å, β = 90.67 °
Ba ×1 at 0.5125 0.0000 0.0437; neighbours 5 O at 2.48–2.90 Å
Mg ×1 at 0.9968 0.5000 0.5254; neighbours 6 O at 2.06–2.40 Å
Mg ×1 at 0.4970 0.0000 0.5250; neighbours 6 O at 1.97–2.39 Å
Mg ×1 at 0.0034 0.0000 0.7272; neighbours 6 O at 2.07–2.37 Å
Mg ×1 at 0.9914 0.0000 0.3292; neighbours 5 O at 2.00–2.08 Å
Mg ×1 at 0.5033 0.5000 0.7272; neighbours 6 O at 2.07–2.37 Å
Mg ×1 at 0.4904 0.5000 0.3291; neighbours 5 O at 2.00–2.08 Å
Co ×1 at 0.0085 0.5000 0.9035; neighbours 5 O at 2.07–2.09 Å
O ×1 at 0.0029 0.5000 0.7131; neighbours 5 Mg at 2.06 Å, 1 Co at 2.09 Å
O ×1 at 0.9896 0.5000 0.3073; neighbours 5 Mg at 2.08–2.40 Å
O ×1 at 0.5026 0.0000 0.7042; neighbours 5 Mg at 1.97–2.08 Å
O ×1 at 0.4903 0.0000 0.3071; neighbours 5 Mg at 2.07–2.39 Å, 1 Ba at 2.90 Å
O ×1 at 0.0094 0.0000 0.9175; neighbours 2 Co at 2.07 Å, 1 Mg at 2.09 Å, 2 Ba at 2.48 Å
O ×1 at 0.9965 0.0000 0.5114; neighbours 6 Mg at 2.00–2.37 Å
O ×1 at 0.5091 0.5000 0.9175; neighbours 2 Co at 2.07 Å, 1 Mg at 2.09 Å, 2 Ba at 2.48 Å
O ×1 at 0.4963 0.5000 0.5114; neighbours 6 Mg at 2.00–2.37 Å
Volume 186.8 Å³ per formula unit, formation energy -4195 kJ/mol

---

### LuFeO3
Space group Pnma (No. 62), 20 atoms in the conventional cell
Cell: a = 5.543 Å, b = 7.525 Å, c = 5.185 Å
Lu ×4 at 0.9264 0.7500 0.0212; neighbours 8 O at 2.17–2.67 Å
Fe ×4 at 0.5000 0.5000 0.0000; neighbours 6 O at 1.99–2.02 Å
O ×8 at 0.3075 0.4381 0.6884; neighbours 2 Fe at 1.99–2.02 Å, 3 Lu at 2.22–2.67 Å
O ×4 at 0.4539 0.2500 0.1221; neighbours 2 Fe at 2.00 Å, 2 Lu at 2.17–2.23 Å
Volume 54.1 Å³ per formula unit, formation energy -1384 kJ/mol